# Crystal structures (computed, ±0.05 eV/atom)

### Zn8Fe3N8
Space group C2/m (No. 12), 38 atoms in the conventional cell
Cell: a = 20.691 Å, b = 3.421 Å, c = 8.243 Å, β = 112.11 °
Zn ×4 at 0.5669 0.0000 0.8189
Zn ×4 at 0.8039 0.0000 0.9708
Zn ×4 at 0.9252 0.0000 0.6202
Zn ×4 at 0.8014 0.5000 0.6415
Fe ×2 at 0.0000 0.0000 0.0000
Fe ×4 at 0.6797 0.0000 0.6856
N ×4 at 0.6238 0.0000 0.4540
N ×4 at 0.6720 0.0000 0.9021
N ×4 at 0.7712 0.0000 0.7065
N ×4 at 0.5197 0.5000 0.7970
Volume 270.3 Å³ per formula unit, formation energy 0.155 eV/atom

---

### C
Space group P1 (No. 1), 29 atoms in the conventional cell
Cell: a = 6.659 Å, b = 6.659 Å, c = 7.326 Å, α = 109.95 °, β = 111.71 °, γ = 94.88 °
C ×1 at 0.9918 0.9490 0.0034
C ×1 at 0.1086 0.7476 0.7149
C ×1 at 0.8300 0.9497 0.6576
C ×1 at 0.6795 0.6317 0.7426
C ×1 at 0.3345 0.7717 0.8369
C ×1 at 0.4136 0.0318 0.3903
C ×1 at 0.3577 0.3763 0.0632
C ×1 at 0.9197 0.2099 0.3112
C ×1 at 0.2480 0.9500 0.4048
C ×1 at 0.7104 0.7192 0.0552
C ×1 at 0.9006 0.4162 0.3290
C ×1 at 0.7625 0.1363 0.7074
C ×1 at 0.2116 0.4737 0.0146
C ×1 at 0.9701 0.1459 0.1272
C ×1 at 0.5358 0.6851 0.8593
C ×1 at 0.0225 0.9262 0.8133
C ×1 at 0.8864 0.7053 0.9724
C ×1 at 0.9038 0.5960 0.5185
C ×1 at 0.7476 0.7441 0.4593
C ×1 at 0.6891 0.5787 0.5471
C ×1 at 0.4115 0.9811 0.0222
C ×1 at 0.4534 0.0832 0.2366
C ×1 at 0.4345 0.2050 0.1117
C ×1 at 0.9075 0.0559 0.4042
C ×1 at 0.0472 0.9189 0.4136
C ×1 at 0.7933 0.8128 0.2922
C ×1 at 0.9230 0.3688 0.1134
C ×1 at 0.8081 0.3158 0.8777
C ×1 at 0.9978 0.5141 0.0003
Volume 9.5 Å³ per formula unit, formation energy 1.241 eV/atom

---

### YPt3
Space group Pm-3m (No. 221), 4 atoms in the conventional cell
Cell: a = 4.061 Å
Y ×1 at 0.0000 0.0000 0.0000
Pt ×3 at 0.5000 0.5000 0.0000
Volume 67.0 Å³ per formula unit, formation energy -0.981 eV/atom